Mg14YBi polymorphs (computed, machine-learned potential, ±2 kcal/mol)

a) P-6m2, 380.3 Å³ per formula unit, relative energy 8.6 kcal/mol
   Y: 12 Mg at 3.23–3.25 Å
   Mg: 10 to 12 Mg at 3.14–3.35 Å, 0 to 2 Y at 3.23–3.25 Å, 0 to 2 Bi at 3.20–3.25 Å
   Bi: 12 Mg at 3.20–3.25 Å

b) Amm2, 377.7 Å³ per formula unit, relative energy 0.0 kcal/mol
   Y: 2 Bi at 3.16 Å, 10 Mg at 3.24–3.30 Å
   Mg: 8 to 12 Mg at 3.11–3.31 Å, 0 to 2 Bi at 3.20–3.31 Å, 0 to 2 Y at 3.24–3.30 Å
   Bi: 2 Y at 3.16 Å, 10 Mg at 3.20–3.31 Å

---

Mg14YBiO16 polymorphs (±20 kJ/mol)

A) Pm, 367.1 Å³ per formula unit, energy above the lowest 112.4 kJ/mol; a = 8.846 Å, b = 4.156 Å, c = 10.032 Å, β = 95.6 °
   Y: 6 O at 2.11–2.35 Å
   Mg: 4 to 6 O at 1.92–2.56 Å
   Bi: 4 O at 2.27–2.91 Å
   O: 2 to 6 Mg at 1.92–2.56 Å, 0 to 2 Y at 2.11–2.35 Å, 0 to 2 Bi at 2.27–2.91 Å
B) P1, 358.0 Å³ per formula unit, energy above the lowest 0.0 kJ/mol; a = 4.111 Å, b = 8.258 Å, c = 10.551 Å, α = 89.4 °, β = 87.9 °, γ = 89.9 °
   Y: 5 O at 2.13–2.44 Å
   Mg: 5 to 6 O at 1.95–2.38 Å
   Bi: 3 O at 2.21–2.73 Å
   O: 3 to 6 Mg at 1.95–2.38 Å, 0 to 2 Y at 2.13–2.44 Å, 0 to 1 Bi at 2.21–2.73 Å

---

Mg14YC polymorphs (±10 kJ/mol)

a) P1, 362.6 Å³ per formula unit, energy above the lowest 44.1 kJ/mol
   Y: 15 Mg at 3.17–3.92 Å
   Mg: 6 to 11 Mg at 2.93–3.50 Å, 0 to 3 Y at 3.17–3.92 Å, 0 to 1 C at 2.16–2.21 Å
   C: 6 Mg at 2.16–2.21 Å

b) Pm, 365.3 Å³ per formula unit, energy above the lowest 0.0 kJ/mol
   Y: 1 C at 2.27 Å, 14 Mg at 3.13–3.93 Å
   Mg: 9 to 12 Mg at 3.03–3.47 Å, 0 to 1 C at 2.20–2.24 Å, 0 to 2 Y at 3.13–3.93 Å
   C: 5 Mg at 2.20–2.24 Å, 1 Y at 2.27 Å